Relaxed crystal structure (computed, ±0.03 eV/atom)

### Li7Sc9FeSi20O60
Space group P1 (No. 1), 97 atoms in the conventional cell
Cell: a = 8.870 Å, b = 11.011 Å, c = 12.596 Å, α = 104.97 °, β = 90.06 °, γ = 113.71 °
Li: neighbours 4 to 5 O at 2.00–2.34 Å
Sc: neighbours 6 O at 1.93–2.28 Å
Fe: neighbours 6 O at 1.79–1.97 Å
Si: neighbours 4 O at 1.57–1.69 Å
O: neighbours 1 to 2 Si at 1.57–1.69 Å, 0 to 1 Li at 2.00–2.34 Å, 0 to 2 Sc at 1.93–2.28 Å, 0 to 1 Fe at 1.79–1.97 Å
Volume 1080.4 Å³ per formula unit, formation energy −3.174 eV/atom

* * *

M3Sc2Fe3O12 in Ia-3d (No. 230): M = Pr, Nd, Sm and Eu (±0.7 kcal/mol per atom)

| compound | a (Å) | formation energy from the elements (kcal/mol) |
| --- | --- | --- |
| Pr3Sc2Fe3O12 | 12.748 | -1435 |
| Nd3Sc2Fe3O12 | 12.708 | -1438 |
| Sm3Sc2Fe3O12 | 12.637 | -1437 |
| Eu3Sc2Fe3O12 | 12.610 | -1374 |

* * *

Crystal structures of ScFe2 (±0.5 kcal/mol)

A) Fd-3m, 43.1 Å³ per formula unit, energy above the lowest 0.0 kcal/mol
   Sc: 12 Fe at 2.91 Å, 4 Sc at 3.04 Å
   Fe: 6 Fe at 2.48 Å, 6 Sc at 2.91 Å

B) P6_3/mmc, 43.1 Å³ per formula unit, energy above the lowest 0.5 kcal/mol
   Sc: 12 Fe at 2.90 Å, 4 Sc at 3.03 Å
   Sc: 12 Fe at 2.90 Å, 4 Sc at 3.04 Å
   Fe: 6 Fe at 2.47–2.49 Å, 6 Sc at 2.91 Å
   Fe: 6 Fe at 2.47 Å, 6 Sc at 2.90 Å
   Fe: 6 Fe at 2.45–2.50 Å, 6 Sc at 2.90 Å

C) P6_3/mmc, 43.1 Å³ per formula unit, energy above the lowest 1.2 kcal/mol
   Sc: 12 Fe at 2.90 Å, 4 Sc at 3.03 Å
   Fe: 6 Fe at 2.49 Å, 6 Sc at 2.91 Å
   Fe: 6 Fe at 2.46–2.50 Å, 6 Sc at 2.90 Å

* * *

Crystal structures of ScFeO3 (±7 meV/atom)

1) P6_3cm, 54.9 Å³ per formula unit, relative energy 0 meV/atom; a = 5.740 Å, c = 11.538 Å
   Sc (0.667, 0.333, 0.738): 7 O at 2.13–2.47 Å
   Sc (0.000, 0.000, 0.777): 7 O at 2.13–2.31 Å
   Fe (0.666, 0.666, 0.003): 5 O at 1.93–1.96 Å
   O (0.694, 0.694, 0.172): 1 Fe at 1.96 Å, 3 Sc at 2.13 Å
   O (0.639, 0.639, 0.837): 1 Fe at 1.93 Å, 3 Sc at 2.16–2.19 Å
   O (0.667, 0.333, 0.524): 3 Fe at 1.93 Å, 1 Sc at 2.47 Å
   O (0.000, 0.000, 0.977): 3 Fe at 1.94 Å, 1 Sc at 2.31 Å
2) Pnma, 50.7 Å³ per formula unit, relative energy 38 meV/atom; a = 5.369 Å, b = 7.519 Å, c = 5.028 Å
   Sc (0.428, 0.750, 0.526): 8 O at 2.06–2.73 Å
   Fe (0.000, 0.000, 0.500): 6 O at 1.96–2.04 Å
   O (0.936, 0.250, 0.644): 2 Fe at 2.04 Å, 2 Sc at 2.06–2.13 Å
   O (0.690, 0.574, 0.686): 2 Fe at 1.96–1.99 Å, 3 Sc at 2.10–2.73 Å
3) P6_3/mmc, 55.7 Å³ per formula unit, relative energy 9 meV/atom; a = 3.296 Å, c = 11.829 Å
   Sc (0.000, 0.000, 0.500): 6 O at 2.14 Å
   Fe (0.667, 0.333, 0.250): 5 O at 1.90–1.98 Å
   O (0.000, 0.000, 0.750): 3 Fe at 1.90 Å
   O (0.667, 0.333, 0.083): 1 Fe at 1.98 Å, 3 Sc at 2.14 Å

* * *

Crystal structures of MgSc4Fe4O12 (±14 kJ/mol)

A) P1, 234.5 Å³ per formula unit, relative energy 100.8 kJ/mol; a = 5.177 Å, b = 5.416 Å, c = 8.476 Å, α = 86.1 °, β = 82.1 °, γ = 86.4 °
   Mg: 5 O at 1.96–2.09 Å
   Sc: 6 to 7 O at 2.04–2.56 Å
   Fe: 4 to 6 O at 1.91–2.13 Å
   O: 1 to 2 Fe at 1.91–2.13 Å, 0 to 1 Mg at 1.96–2.09 Å, 2 to 3 Sc at 2.04–2.56 Å
B) P1, 231.7 Å³ per formula unit, relative energy 24.2 kJ/mol; a = 5.245 Å, b = 5.850 Å, c = 7.599 Å, α = 83.6 °, β = 89.8 °, γ = 89.5 °
   Mg: 6 O at 1.95–2.47 Å
   Sc: 6 O at 1.99–2.38 Å
   Fe: 6 O at 1.85–2.41 Å
   O: 1 to 3 Fe at 1.85–2.41 Å, 1 to 3 Sc at 1.99–2.38 Å, 0 to 1 Mg at 1.95–2.47 Å
C) P1, 227.0 Å³ per formula unit, relative energy 119.3 kJ/mol; a = 5.194 Å, b = 5.553 Å, c = 7.891 Å, α = 89.3 °, β = 87.6 °, γ = 86.7 °
   Mg: 5 O at 1.90–2.16 Å
   Sc: 5 to 7 O at 1.99–2.74 Å
   Fe: 5 to 6 O at 1.93–2.56 Å
   O: 1 to 3 Fe at 1.93–2.56 Å, 1 to 3 Sc at 1.99–2.74 Å, 0 to 1 Mg at 1.90–2.16 Å
D) P1, 239.7 Å³ per formula unit, relative energy 0.0 kJ/mol; a = 5.254 Å, b = 5.312 Å, c = 9.128 Å, α = 74.1 °, β = 81.6 °, γ = 79.5 °
   Mg: 6 O at 2.01–2.22 Å
   Sc: 4 to 6 O at 1.95–2.29 Å
   Fe: 4 to 6 O at 1.87–2.57 Å
   O: 0 to 1 Mg at 2.01–2.22 Å, 1 to 3 Sc at 1.95–2.29 Å, 1 to 2 Fe at 1.87–2.57 Å

* * *

Crystal structures of Na3ScGaP3O12 (±3 kcal/mol)

A) P1, 238.8 Å³ per formula unit, relative energy 0.0 kcal/mol; a = 8.738 Å, b = 8.761 Å, c = 12.477 Å, α = 90.3 °, β = 90.0 °, γ = 90.1 °
   Na: 6 to 10 O at 2.28–3.03 Å
   Sc: 6 O at 1.97–2.16 Å
   Ga: 6 O at 1.87–2.10 Å
   P: 4 O at 1.51–1.55 Å
   O: 1 P at 1.51–1.55 Å, 0 to 1 Sc at 1.97–2.16 Å, 1 to 3 Na at 2.28–3.03 Å, 0 to 1 Ga at 1.87–2.10 Å

B) P1, 238.8 Å³ per formula unit, relative energy 0.7 kcal/mol; a = 8.749 Å, b = 8.761 Å, c = 21.576 Å, α = 90.1 °, β = 90.2 °, γ = 119.9 °
   Na: 6 to 8 O at 2.30–3.03 Å
   Sc: 6 O at 1.97–2.17 Å
   Ga: 6 O at 1.87–2.05 Å
   P: 4 O at 1.51–1.55 Å
   O: 1 P at 1.51–1.55 Å, 0 to 1 Sc at 1.97–2.17 Å, 0 to 3 Na at 2.30–3.03 Å, 0 to 1 Ga at 1.87–2.05 Å

* * *

Relaxed crystal structures (±0.05 eV/atom)

NaScGaPS2O12
Space group P1 (No. 1), 108 atoms in the conventional cell
Cell: a = 8.379 Å, b = 8.393 Å, c = 22.278 Å, α = 90.24 °, β = 90.07 °, γ = 119.86 °
Na: neighbours 5 to 7 O at 2.32–2.89 Å
Sc: neighbours 6 O at 1.94–2.18 Å
Ga: neighbours 6 O at 1.84–2.07 Å
P: neighbours 4 O at 1.52–1.54 Å
S: neighbours 4 O at 1.45–1.48 Å
O: neighbours 0 to 1 P at 1.52–1.54 Å, 0 to 1 Ga at 1.84–2.07 Å, 0 to 1 S at 1.45–1.48 Å, 0 to 1 Sc at 1.94–2.18 Å, 0 to 1 Na at 2.32–2.89 Å
Volume 226.5 Å³ per formula unit, formation energy -2.331 eV/atom

NSe2Cl3
Space group P2_1/c (No. 14), 24 atoms in the conventional cell
Cell: a = 8.902 Å, b = 8.758 Å, c = 7.564 Å, β = 93.76 °
Se ×4 at 0.2829 0.4670 0.5999
Se ×4 at 0.3219 0.8849 0.4613
N ×4 at 0.2200 0.4999 0.8087
Cl ×4 at 0.4849 0.1584 0.7887
Cl ×4 at 0.8401 0.4099 0.8319
Cl ×4 at 0.8991 0.6864 0.4867
Volume 147.1 Å³ per formula unit, formation energy 0.043 eV/atom

Sr2RuH6
Space group Fm-3m (No. 225), 36 atoms in the conventional cell
Cell: a = 7.530 Å
Sr ×8 at 0.2500 0.2500 0.7500
H ×24 at 0.5000 0.0000 0.2721
Ru ×4 at 0.0000 0.0000 0.0000
Volume 106.7 Å³ per formula unit, formation energy -0.645 eV/atom

Mg6TiVO8
Space group P4/mmm (No. 123), 16 atoms in the conventional cell
Cell: a = 4.217 Å, c = 8.505 Å
Mg ×1 at 0.5000 0.5000 0.5000
Mg ×1 at 0.0000 0.0000 0.5000
Mg ×4 at 0.5000 0.0000 0.2535
Ti ×1 at 0.0000 0.0000 0.0000
V ×1 at 0.5000 0.5000 0.0000
O ×2 at 0.5000 0.5000 0.2541
O ×2 at 0.0000 0.0000 0.2578
O ×2 at 0.5000 0.0000 0.0000
O ×2 at 0.5000 0.0000 0.5000
Volume 151.2 Å³ per formula unit, formation energy -2.873 eV/atom

Li3Ag
Space group I4/mmm (No. 139), 8 atoms in the conventional cell
Cell: a = 4.164 Å, c = 7.656 Å
Li ×4 at 0.0000 0.5000 0.7500
Li ×2 at 0.5000 0.5000 0.0000
Ag ×2 at 0.0000 0.0000 0.0000
Volume 66.4 Å³ per formula unit, formation energy -0.088 eV/atom

Li4NiP6O18
Space group C2/c (No. 15), 116 atoms in the conventional cell
Cell: a = 12.384 Å, b = 7.967 Å, c = 12.868 Å, β = 94.48 °
Li ×8 at 0.3613 0.7008 0.5703
Li ×8 at 0.7246 0.0886 0.9877
Ni ×4 at 0.5000 0.7972 0.7500
P ×8 at 0.9201 0.9668 0.8738
P ×8 at 0.7678 0.7883 0.7320
P ×8 at 0.5821 0.1155 0.6234
O ×8 at 0.8436 0.9437 0.7684
O ×8 at 0.8540 0.9739 0.9645
O ×8 at 0.7545 0.7825 0.6168
O ×8 at 0.6520 0.1143 0.5344
O ×8 at 0.6687 0.7891 0.7912
O ×8 at 0.6568 0.1354 0.7297
O ×8 at 0.5161 0.2904 0.6219
O ×8 at 0.5040 0.6067 0.6420
O ×8 at 0.5077 0.9743 0.6374
Volume 316.4 Å³ per formula unit, formation energy -2.456 eV/atom

* * *

Relaxed crystal structures (±1.2 kcal/mol per atom)

ScFeGa5
Space group P4/mmm (No. 123), 7 atoms in the conventional cell
Cell: a = 4.125 Å, c = 6.590 Å
Sc ×1 at 0.5000 0.5000 0.0000; neighbours 12 Ga at 2.87–2.92 Å, 2 Fe at 3.30 Å, 4 Sc at 4.12 Å
Ga ×4 at 0.5000 0.0000 0.3039; neighbours 2 Fe at 2.43 Å, 7 Ga at 2.58–2.92 Å, 2 Sc at 2.87 Å
Ga ×1 at 0.0000 0.0000 0.0000; neighbours 8 Ga at 2.87 Å, 4 Sc at 2.92 Å
Fe ×1 at 0.5000 0.5000 0.5000; neighbours 8 Ga at 2.43 Å, 2 Sc at 3.30 Å
Volume 112.1 Å³ per formula unit, formation energy -65 kcal/mol

Li2SnF6
Space group P-31m (No. 162), 9 atoms in the conventional cell
Cell: a = 4.892 Å, c = 4.522 Å
Li ×2 at 0.6667 0.3333 0.5000; neighbours 6 F at 1.99 Å
Sn ×1 at 0.0000 0.0000 0.0000; neighbours 6 F at 1.96 Å
F ×6 at 0.3259 0.3259 0.2529; neighbours 1 Sn at 1.96 Å, 2 Li at 1.99 Å
Volume 93.7 Å³ per formula unit, formation energy -620 kcal/mol

AlPO6
Space group P1 (No. 1), 48 atoms in the conventional cell
Cell: a = 9.291 Å, b = 9.349 Å, c = 9.374 Å, α = 95.00 °, β = 95.07 °, γ = 95.25 °
Al ×1 at 0.1153 0.9076 0.6484; neighbours 4 O at 1.72 Å
Al ×1 at 0.8918 0.6729 0.1054; neighbours 4 O at 1.73 Å
Al ×1 at 0.6665 0.1298 0.8818; neighbours 4 O at 1.72–1.74 Å
Al ×1 at 0.8788 0.1111 0.3197; neighbours 4 O at 1.72 Å
Al ×1 at 0.1001 0.3450 0.8621; neighbours 4 O at 1.73 Å
Al ×1 at 0.3258 0.8886 0.0865; neighbours 4 O at 1.73 Å
P ×1 at 0.8819 0.1282 0.6468; neighbours 4 O at 1.52 Å
P ×1 at 0.1126 0.6726 0.8737; neighbours 4 O at 1.51 Å
P ×1 at 0.6655 0.8962 0.1022; neighbours 4 O at 1.52 Å
P ×1 at 0.1115 0.8894 0.3216; neighbours 4 O at 1.52 Å
P ×1 at 0.8811 0.3454 0.0971; neighbours 4 O at 1.51 Å
P ×1 at 0.3270 0.1221 0.8634; neighbours 4 O at 1.51–1.53 Å
O ×1 at 0.2558 0.0305 0.7294; neighbours 1 P at 1.52 Å, 1 Al at 1.73 Å
O ×1 at 0.9845 0.2527 0.7234; neighbours 1 P at 1.52 Å, 1 Al at 1.73 Å
O ×1 at 0.2376 0.7390 0.9821; neighbours 1 P at 1.52 Å, 1 Al at 1.73 Å
O ×1 at 0.0095 0.7660 0.2423; neighbours 1 P at 1.52 Å, 1 Al at 1.73 Å
O ×1 at 0.7394 0.9901 0.2333; neighbours 1 P at 1.52 Å, 1 Al at 1.73 Å
O ×1 at 0.7545 0.2742 0.9935; neighbours 1 P at 1.52 Å, 1 Al at 1.73 Å
O ×1 at 0.9541 0.9882 0.6462; neighbours 1 P at 1.52 Å, 1 Al at 1.74 Å
O ×1 at 0.0997 0.7594 0.7450; neighbours 1 P at 1.51 Å, 1 Al at 1.72 Å
O ×1 at 0.9706 0.6686 0.9438; neighbours 1 P at 1.52 Å, 1 Al at 1.74 Å
O ×1 at 0.7323 0.7543 0.0840; neighbours 1 P at 1.52 Å, 1 Al at 1.73 Å
O ×1 at 0.6820 0.9731 0.9668; neighbours 1 P at 1.52 Å, 1 Al at 1.74 Å
O ×1 at 0.7440 0.1112 0.7216; neighbours 1 P at 1.52 Å, 1 Al at 1.72 Å
O ×1 at 0.0396 0.0296 0.3239; neighbours 1 P at 1.52 Å, 1 Al at 1.74 Å
O ×1 at 0.9004 0.2623 0.2279; neighbours 1 P at 1.51 Å, 1 Al at 1.72 Å
O ×1 at 0.0208 0.3494 0.0229; neighbours 1 P at 1.52 Å, 1 Al at 1.73 Å
O ×1 at 0.2593 0.2633 0.8821; neighbours 1 P at 1.52 Å, 1 Al at 1.73 Å
O ×1 at 0.3067 0.0412 0.9961; neighbours 1 P at 1.53 Å, 1 Al at 1.74 Å
O ×1 at 0.2504 0.9087 0.2483; neighbours 1 P at 1.52 Å, 1 Al at 1.73 Å
O ×1 at 0.1502 0.8540 0.4745; neighbours 1 P at 1.52 Å, 1 Al at 1.73 Å
O ×1 at 0.8417 0.1615 0.4934; neighbours 1 P at 1.52 Å, 1 Al at 1.73 Å
O ×1 at 0.8502 0.4977 0.1458; neighbours 1 P at 1.52 Å, 1 Al at 1.73 Å
O ×1 at 0.1428 0.5206 0.8222; neighbours 1 P at 1.52 Å, 1 Al at 1.73 Å
O ×1 at 0.4866 0.1562 0.8470; neighbours 1 P at 1.51 Å, 1 Al at 1.72 Å
O ×1 at 0.5064 0.8632 0.1234; neighbours 1 P at 1.52 Å, 1 Al at 1.73 Å
O ×1 at 0.5795 0.2900 0.3803
O ×1 at 0.4866 0.7051 0.7666; neighbours 1 O at 1.27 Å
O ×1 at 0.5714 0.8784 0.5030; neighbours 1 O at 1.27 Å
O ×1 at 0.5206 0.7556 0.4424; neighbours 2 O at 1.27 Å
O ×1 at 0.9979 0.0099 0.9842
O ×1 at 0.2344 0.3616 0.5169; neighbours 1 O at 1.21 Å
O ×1 at 0.2917 0.4825 0.5152; neighbours 1 O at 1.21 Å
O ×1 at 0.5867 0.5084 0.7933; neighbours 1 O at 1.26 Å
O ×1 at 0.9186 0.5327 0.4940; neighbours 1 O at 1.21 Å
O ×1 at 0.8367 0.5201 0.5863; neighbours 1 O at 1.21 Å
O ×1 at 0.6096 0.6778 0.3861; neighbours 1 O at 1.27 Å
O ×1 at 0.4996 0.5954 0.8359; neighbours 2 O at 1.26 Å
Volume 134.0 Å³ per formula unit, formation energy -385 kcal/mol

* * *

Relaxed crystal structure

### Sc2ZnGa
Space group Fm-3m (No. 225), 16 atoms in the conventional cell
Cell: a = 6.656 Å
Sc ×8 at 0.2500 0.7500 0.7500; neighbours 4 Zn at 2.88 Å, 4 Ga at 2.88 Å, 6 Sc at 3.33 Å
Zn ×4 at 0.5000 0.0000 0.5000; neighbours 8 Sc at 2.88 Å
Ga ×4 at 0.5000 0.5000 0.5000; neighbours 8 Sc at 2.88 Å
Volume 73.7 Å³ per formula unit, formation energy -49 kcal/mol

* * *

Crystal structures of Sc5Ga3 (±1.2 kcal/mol)

1) C2/m, 166.3 Å³ per formula unit, relative energy 0.0 kcal/mol; a = 8.058 Å, b = 13.945 Å, c = 5.922 Å, β = 91.2 °
   Sc (0.500, 0.318, 0.500): 6 Ga at 2.81–2.97 Å, 8 Sc at 2.99–3.63 Å
   Sc (0.378, 0.880, 0.757): 5 Ga at 2.84–3.42 Å, 10 Sc at 3.32–3.66 Å
   Sc (0.266, 0.000, 0.261): 5 Ga at 2.83–3.57 Å, 10 Sc at 3.32–3.63 Å
   Sc (0.500, 0.349, 0.000): 6 Ga at 2.81–2.95 Å, 9 Sc at 2.99–4.20 Å
   Ga (0.095, 0.000, 0.700): 1 Ga at 2.79 Å, 9 Sc at 2.84–3.57 Å
   Ga (0.700, 0.201, 0.779): 9 Sc at 2.81–3.42 Å, 1 Ga at 3.04 Å
2) P6_3/mcm, 166.8 Å³ per formula unit, relative energy 1.3 kcal/mol; a = 8.073 Å, c = 5.910 Å
   Sc (0.333, 0.667, 0.000): 6 Ga at 2.87 Å, 8 Sc at 2.95–3.46 Å
   Sc (0.241, 0.000, 0.250): 5 Ga at 2.82–3.22 Å, 10 Sc at 3.37–3.54 Å
   Ga (0.600, 0.000, 0.250): 9 Sc at 2.82–3.22 Å